# Mixtures of solids and their lowest-energy products at 0 K (calculated, machine-learned potential)

LiBr + TiBr4: no products of lower energy found

FeCl3 + 3 Tl → Fe + 3 TlCl
Formation energies (kcal/mol): FeCl3 -97.8; Tl 0.0; Fe 0.0; TlCl -48.4.
ΔE = 1×(0.0) + 3×(-48.4) − 1×(-97.8) − 3×(0.0) ≈ -47 ± 3 kcal/mol

K2S + Bi: no products of lower energy found

Dy2Te3 + Cs2Te: no products of lower energy found

PaBr5 + TlBr3: no products of lower energy found

Sm2O3 + V: no products of lower energy found


3 BaO + 2 Ho → 3 Ba + Ho2O3   -55 ± 4 kcal/mol
SrS + Al2S3 → SrAl2S4   -16 ± 4 kcal/mol
DyN + Mg3N2: no products of lower energy found
Ho2Te3 + 3 Ba → 2 Ho + 3 BaTe   -101 ± 7 kcal/mol
3 H2S + 2 Ga → 3 H2 + Ga2S3   -60 ± 13 kcal/mol
RuBr3 + YbBr3: no products of lower energy found


Si3N4 + GdN: no products of lower energy found
GdCl3 + AcCl3: no products of lower energy found
2 RbI + ZnI2 → Rb2ZnI4   −18 ± 5 kJ/mol
SnBr4 + AuBr3: no products of lower energy found
WSe2 + Er2Se3: no products of lower energy found
ScCl3 + CdCl2: no products of lower energy found
2 AgF + Sn → 2 Ag + SnF2   −274 ± 10 kJ/mol
DyF3 + La → Dy + LaF3   −25 ± 10 kJ/mol
RbI + Zr: no products of lower energy found
10 TiTe2 + 3 Mo → Mo3Te4 + 2 Ti5Te8   −20 ± 120 kJ/mol


HoI3 + IrI3: no products of lower energy found
WBr4 + EuBr2: no products of lower energy found
2 CdI2 + Hf -> 2 Cd + HfI4   -20 ± 3 kcal/mol
2 HCl + Mg -> H2 + MgCl2   -97 ± 6 kcal/mol
As2O5 + 2 ZnO -> Zn2As2O7   -34 ± 4 kcal/mol
Sc2Se3 + Li2Se: no products of lower energy found